# Relaxed crystal structures (computed, ±0.05 eV/atom)

### MgPr2Se4
Space group P-1 (No. 2), 28 atoms in the conventional cell
Cell: a = 7.405 Å, b = 10.500 Å, c = 11.031 Å, α = 63.71 °, β = 83.15 °, γ = 76.45 °
Pr ×2 at 0.1832 0.3432 0.2769; neighbours 7 Se at 2.86–3.90 Å
Pr ×2 at 0.7686 0.9232 0.9419; neighbours 7 Se at 2.87–3.65 Å
Pr ×2 at 0.2609 0.9148 0.6509; neighbours 7 Se at 2.90–3.13 Å
Pr ×2 at 0.1841 0.3429 0.6685; neighbours 7 Se at 2.91–3.28 Å
Mg ×2 at 0.3070 0.7675 0.3909; neighbours 5 Se at 2.61–2.74 Å
Mg ×2 at 0.7213 0.4823 0.0783; neighbours 5 Se at 2.64–2.77 Å
Se ×2 at 0.9927 0.6318 0.0535; neighbours 2 Mg at 2.75–2.77 Å, 4 Pr at 2.90–3.90 Å
Se ×2 at 0.9044 0.9454 0.1709; neighbours 4 Pr at 2.94 Å
Se ×2 at 0.4077 0.1783 0.5170; neighbours 1 Mg at 2.72 Å, 4 Pr at 2.90–3.13 Å
Se ×2 at 0.2148 0.6330 0.6598; neighbours 2 Mg at 2.64–2.74 Å, 3 Pr at 2.92–3.07 Å
Se ×2 at 0.2116 0.5476 0.3818; neighbours 1 Mg at 2.61 Å, 3 Pr at 2.91–2.95 Å
Se ×2 at 0.1523 0.0400 0.3500; neighbours 1 Mg at 2.67 Å, 4 Pr at 2.98–3.11 Å
Se ×2 at 0.5115 0.1973 0.8395; neighbours 1 Mg at 2.64 Å, 3 Pr at 2.87–3.01 Å
Se ×2 at 0.5029 0.7002 0.8889; neighbours 2 Mg at 2.66–2.70 Å, 3 Pr at 2.86–3.65 Å
Volume 186.9 Å³ per formula unit, formation energy -1.882 eV/atom

---

### MgCl2
Space group P-4m2 (No. 115), 3 atoms in the conventional cell
Cell: a = 3.862 Å, c = 5.248 Å
Mg ×1 at 0.5000 0.5000 0.5000; neighbours 4 Cl at 2.34 Å
Cl ×2 at 0.0000 0.5000 0.7521; neighbours 2 Mg at 2.34 Å
Volume 78.3 Å³ per formula unit, formation energy -2.112 eV/atom

---

### IrSe3
Space group P1 (No. 1), 28 atoms in the conventional cell
Cell: a = 5.886 Å, b = 5.946 Å, c = 17.546 Å, α = 88.11 °, β = 89.94 °, γ = 89.54 °
Ir ×1 at 0.9936 0.4629 0.8362; neighbours 6 Se at 2.44–2.51 Å
Ir ×1 at 0.4921 0.4775 0.6695; neighbours 6 Se at 2.45–2.52 Å
Ir ×1 at 0.9885 0.4946 0.5012; neighbours 6 Se at 2.46–2.50 Å
Ir ×1 at 0.4983 0.5308 0.3329; neighbours 5 Se at 2.40–2.48 Å
Ir ×1 at 0.0117 0.5051 0.1712; neighbours 5 Se at 2.36–2.47 Å
Ir ×1 at 0.4938 0.4690 0.0053; neighbours 5 Se at 2.37–2.48 Å
Ir ×1 at 0.9922 0.9787 0.6688; neighbours 6 Se at 2.46–2.53 Å
Se ×1 at 0.8736 0.8589 0.8020; neighbours 1 Se at 2.37 Å, 2 Ir at 2.51 Å
Se ×1 at 0.6065 0.8692 0.6271; neighbours 1 Se at 2.42 Å, 2 Ir at 2.48–2.52 Å
Se ×1 at 0.8681 0.8808 0.4598; neighbours 1 Se at 2.36 Å, 1 Ir at 2.48 Å
Se ×1 at 0.3781 0.5872 0.7996; neighbours 1 Se at 2.41 Å, 2 Ir at 2.46–2.49 Å
Se ×1 at 0.3737 0.6058 0.4601; neighbours 1 Se at 2.39 Å, 2 Ir at 2.40–2.47 Å
Se ×1 at 0.1091 0.5858 0.9622; neighbours 1 Se at 2.42 Å, 2 Ir at 2.45–2.48 Å
Se ×1 at 0.3588 0.6499 0.1152; neighbours 2 Ir at 2.37–2.42 Å, 2 Se at 2.42–2.85 Å
Se ×1 at 0.1106 0.6024 0.6288; neighbours 1 Se at 2.46 Å, 3 Ir at 2.46 Å
Se ×1 at 0.1163 0.6496 0.2955; neighbours 2 Ir at 2.44–2.45 Å, 1 Se at 2.44 Å
Se ×1 at 0.8730 0.3539 0.7096; neighbours 3 Ir at 2.44–2.46 Å, 1 Se at 2.46 Å
Se ×1 at 0.8809 0.3910 0.3717; neighbours 1 Se at 2.44 Å, 2 Ir at 2.46–2.48 Å
Se ×1 at 0.6108 0.3431 0.8797; neighbours 1 Se at 2.41 Å, 2 Ir at 2.45–2.48 Å
Se ×1 at 0.8759 0.3620 0.0491; neighbours 1 Se at 2.42 Å, 2 Ir at 2.45–2.47 Å
Se ×1 at 0.6067 0.3652 0.5398; neighbours 1 Se at 2.39 Å, 2 Ir at 2.47 Å
Se ×1 at 0.6548 0.6434 0.2111; neighbours 2 Ir at 2.36–2.40 Å, 1 Se at 2.42 Å
Se ×1 at 0.1029 0.0787 0.8809; neighbours 1 Se at 2.37 Å, 1 Ir at 2.47 Å
Se ×1 at 0.3757 0.0869 0.7120; neighbours 1 Se at 2.42 Å, 2 Ir at 2.48–2.52 Å
Se ×1 at 0.1092 0.0988 0.5348; neighbours 1 Se at 2.36 Å, 2 Ir at 2.50–2.53 Å
Se ×1 at 0.4189 0.1483 0.3016; neighbours 1 Se at 2.38 Å, 1 Ir at 2.41 Å
Se ×1 at 0.1963 0.1486 0.1884; neighbours 2 Se at 2.38–2.50 Å, 1 Ir at 2.38 Å
Se ×1 at 0.4104 0.1084 0.0662; neighbours 1 Ir at 2.42 Å, 2 Se at 2.50–2.85 Å
Volume 87.7 Å³ per formula unit, formation energy -0.188 eV/atom

---

### Er3Co29B10Si4
Space group P4/nmm (No. 129), 92 atoms in the conventional cell, origin choice 2
Cell: a = 11.091 Å, c = 7.784 Å
Er ×2 at 0.2500 0.7500 0.5000; neighbours 16 Co at 2.93–3.26 Å, 4 Si at 3.23 Å, 4 B at 3.28 Å
Er ×4 at 0.5000 0.5000 0.0000; neighbours 16 Co at 2.85–3.29 Å, 4 Si at 3.18 Å
Co ×2 at 0.7500 0.7500 0.4648; neighbours 12 Co at 2.48–2.54 Å
Co ×8 at 0.1396 0.7500 0.8878; neighbours 1 B at 1.90 Å, 3 Si at 2.37–2.40 Å, 6 Co at 2.45–2.60 Å, 3 Er at 3.26–3.29 Å
Co ×8 at 0.5211 0.7500 0.4733; neighbours 3 B at 2.07–2.12 Å, 9 Co at 2.51–2.57 Å, 1 Si at 2.53 Å, 1 Er at 3.01 Å
Co ×8 at 0.5849 0.7500 0.9717; neighbours 3 B at 2.05–2.11 Å, 1 Si at 2.33 Å, 7 Co at 2.52–2.59 Å, 2 Er at 2.94 Å
Co ×8 at 0.6336 0.6336 0.2487; neighbours 2 B at 2.13 Å, 9 Co at 2.48–2.63 Å, 2 Si at 2.66 Å, 1 Er at 2.85 Å
Co ×8 at 0.6399 0.6399 0.6996; neighbours 4 B at 2.04–2.10 Å, 9 Co at 2.44–2.52 Å, 1 Er at 3.21 Å
Co ×16 at 0.0884 0.5755 0.3353; neighbours 3 B at 2.03–2.11 Å, 1 Si at 2.31 Å, 7 Co at 2.47–2.63 Å, 2 Er at 2.91–2.93 Å
Si ×8 at 0.0691 0.7500 0.1745; neighbours 9 Co at 2.31–2.66 Å, 3 Er at 3.18–3.23 Å
B ×2 at 0.7500 0.7500 0.1065; neighbours 1 B at 1.98 Å, 8 Co at 2.11–2.14 Å
B ×2 at 0.7500 0.7500 0.8524; neighbours 1 B at 1.98 Å, 8 Co at 2.05–2.10 Å
B ×8 at 0.4949 0.7500 0.7366; neighbours 7 Co at 1.90–2.08 Å, 1 Er at 3.28 Å
B ×8 at 0.5638 0.5638 0.4832; neighbours 8 Co at 2.05–2.13 Å
Volume 478.8 Å³ per formula unit, formation energy -0.378 eV/atom
Same arrangement of atoms: Dy3Co29B10Si4

---

### CoAsS
Space group P2/m (No. 10), 6 atoms in the conventional cell
Cell: a = 4.736 Å, b = 3.363 Å, c = 5.604 Å, β = 93.87 °
Co ×1 at 0.5000 0.5000 0.0000; neighbours 4 S at 2.25 Å, 2 As at 2.33 Å
Co ×1 at 0.0000 0.0000 0.5000; neighbours 2 S at 2.22 Å, 4 As at 2.34 Å
As ×2 at 0.7050 0.5000 0.6336; neighbours 3 Co at 2.33 Å, 1 As at 2.37 Å
S ×2 at 0.2159 0.0000 0.8636; neighbours 3 Co at 2.22–2.25 Å
Volume 44.5 Å³ per formula unit, formation energy -0.396 eV/atom

---

### H5PN2O4
Space group P2_12_12_1 (No. 19), 48 atoms in the conventional cell
Cell: a = 4.865 Å, b = 6.934 Å, c = 13.564 Å
P ×4 at 0.6038 0.2669 0.3375; neighbours 4 O at 1.52–1.54 Å
H ×4 at 0.7352 0.1476 0.1195; neighbours 1 N at 1.02 Å
H ×4 at 0.0258 0.0732 0.0706; neighbours 1 N at 1.02 Å
H ×4 at 0.0838 0.3461 0.1697; neighbours 1 N at 1.02 Å
H ×4 at 0.8772 0.4658 0.0925; neighbours 1 N at 1.03 Å
H ×4 at 0.1758 0.3744 0.0505; neighbours 1 N at 1.04 Å
N ×4 at 0.8801 0.1788 0.0678; neighbours 2 H at 1.02 Å, 1 N at 1.43 Å
N ×4 at 0.0133 0.3533 0.0986; neighbours 3 H at 1.02 Å, 1 N at 1.43 Å
O ×4 at 0.8912 0.2164 0.2993; neighbours 1 P at 1.53 Å
O ×4 at 0.5863 0.4344 0.4092; neighbours 1 P at 1.52 Å
O ×4 at 0.4738 0.2932 0.2361; neighbours 1 P at 1.52 Å
O ×4 at 0.4735 0.1140 0.4047; neighbours 1 P at 1.54 Å
Volume 114.4 Å³ per formula unit, formation energy -0.699 eV/atom

* * *

# Relaxed crystal structures (±5 kJ/mol per atom)

Li2BiCPO7
Space group P-1 (No. 2), 24 atoms in the conventional cell
Cell: a = 4.898 Å, b = 6.845 Å, c = 9.179 Å, α = 87.77 °, β = 83.71 °, γ = 81.47 °
Li ×2 at 0.8113 0.0826 0.8189; neighbours 4 O at 1.92–2.00 Å
Li ×2 at 0.7070 0.4637 0.8025; neighbours 4 O at 1.95–2.04 Å
Bi ×2 at 0.1766 0.7487 0.6096; neighbours 6 O at 2.20–2.83 Å
P ×2 at 0.2931 0.2532 0.6352; neighbours 4 O at 1.51–1.57 Å
C ×2 at 0.1652 0.7295 0.9048; neighbours 3 O at 1.24–1.31 Å
O ×2 at 0.8193 0.2811 0.9607; neighbours 1 C at 1.24 Å, 2 Li at 1.93–1.95 Å
O ×2 at 0.9385 0.7930 0.8458; neighbours 1 C at 1.30 Å, 1 Li at 2.00 Å, 1 Bi at 2.36 Å
O ×2 at 0.3826 0.6781 0.8100; neighbours 1 C at 1.31 Å, 1 Li at 1.99 Å, 1 Bi at 2.20 Å
O ×2 at 0.1459 0.0722 0.6750; neighbours 1 P at 1.54 Å, 1 Li at 1.98 Å, 1 Bi at 2.30 Å
O ×2 at 0.0767 0.4362 0.6737; neighbours 1 P at 1.54 Å, 1 Li at 2.04 Å, 1 Bi at 2.30 Å
O ×2 at 0.6338 0.7387 0.5351; neighbours 1 P at 1.57 Å, 2 Bi at 2.26–2.83 Å
O ×2 at 0.5569 0.2494 0.7070; neighbours 1 P at 1.51 Å, 2 Li at 1.92–2.01 Å
Volume 151.2 Å³ per formula unit, formation energy −2383 kJ/mol

CaHI
Space group P4/nmm (No. 129), 6 atoms in the conventional cell, origin choice 2
Cell: a = 3.981 Å, c = 8.777 Å
Ca ×2 at 0.2500 0.2500 0.1393; neighbours 4 H at 2.34 Å, 5 I at 3.23–4.02 Å
H ×2 at 0.7500 0.2500 0.0000; neighbours 4 Ca at 2.34 Å
I ×2 at 0.2500 0.2500 0.6812; neighbours 5 Ca at 3.23–4.02 Å
Volume 69.6 Å³ per formula unit, formation energy −371 kJ/mol
Same arrangement of atoms: HoBrO, SmIO

KSn2F5
Space group P1 (No. 1), 48 atoms in the conventional cell
Cell: a = 7.198 Å, b = 9.769 Å, c = 12.524 Å, α = 90.21 °, β = 90.55 °, γ = 90.17 °
K ×1 at 0.4964 0.0014 0.4948; neighbours 8 F at 2.60–2.85 Å
K ×1 at 0.5080 0.0259 0.1598; neighbours 7 F at 2.60–2.70 Å
K ×1 at 0.0139 0.0008 0.6589; neighbours 9 F at 2.60–3.41 Å
K ×1 at 0.0044 0.0055 0.9922; neighbours 8 F at 2.61–2.89 Å
K ×1 at 0.0081 0.9816 0.3256; neighbours 10 F at 2.65–3.19 Å
K ×1 at 0.5026 0.9803 0.8337; neighbours 10 F at 2.62–3.10 Å
Sn ×1 at 0.6566 0.6776 0.3338; neighbours 4 F at 2.00–2.35 Å
Sn ×1 at 0.6787 0.6753 0.9935; neighbours 4 F at 2.01–2.27 Å
Sn ×1 at 0.3529 0.3268 0.3332; neighbours 5 F at 2.01–2.68 Å
Sn ×1 at 0.1548 0.6772 0.1514; neighbours 4 F at 2.01–2.29 Å
Sn ×1 at 0.1752 0.6732 0.8182; neighbours 5 F at 2.01–2.74 Å
Sn ×1 at 0.1818 0.6701 0.4911; neighbours 5 F at 2.00–2.58 Å
Sn ×1 at 0.8255 0.3204 0.4807; neighbours 4 F at 2.01–2.35 Å
Sn ×1 at 0.8707 0.3284 0.1608; neighbours 5 F at 2.00–2.71 Å
Sn ×1 at 0.8441 0.3223 0.8248; neighbours 4 F at 2.01–2.27 Å
Sn ×1 at 0.6886 0.6734 0.6598; neighbours 5 F at 2.00–2.63 Å
Sn ×1 at 0.3445 0.3296 0.9990; neighbours 5 F at 2.02–2.75 Å
Sn ×1 at 0.3201 0.3230 0.6746; neighbours 4 F at 2.01–2.34 Å
F ×1 at 0.9079 0.2921 0.9870; neighbours 2 Sn at 2.10–2.22 Å, 1 K at 2.89 Å
F ×1 at 0.6763 0.8791 0.0145; neighbours 1 Sn at 2.01 Å, 3 K at 2.62–2.76 Å
F ×1 at 0.6458 0.8818 0.3206; neighbours 1 Sn at 2.00 Å, 3 K at 2.65–2.78 Å
F ×1 at 0.5610 0.2921 0.1104; neighbours 2 Sn at 2.12–2.34 Å, 1 K at 2.70 Å
F ×1 at 0.6647 0.2754 0.3361; neighbours 3 Sn at 2.18–2.71 Å
F ×1 at 0.4065 0.2856 0.4971; neighbours 2 Sn at 2.13–2.34 Å, 1 K at 2.85 Å
F ×1 at 0.3328 0.1221 0.3242; neighbours 1 Sn at 2.01 Å, 3 K at 2.60–2.71 Å
F ×1 at 0.1698 0.2781 0.1500; neighbours 3 Sn at 2.21–2.68 Å
F ×1 at 0.2241 0.7168 0.3274; neighbours 2 Sn at 2.13–2.29 Å, 1 K at 3.02 Å
F ×1 at 0.1986 0.8803 0.1479; neighbours 1 Sn at 2.01 Å, 3 K at 2.64–2.80 Å
F ×1 at 0.1763 0.8748 0.5019; neighbours 1 Sn at 2.00 Å, 3 K at 2.60–2.72 Å
F ×1 at 0.1474 0.8774 0.8282; neighbours 1 Sn at 2.01 Å, 3 K at 2.62–2.74 Å
F ×1 at 0.0637 0.2807 0.6060; neighbours 2 Sn at 2.07–2.35 Å, 1 K at 2.84 Å
F ×1 at 0.1510 0.2716 0.8140; neighbours 3 Sn at 2.20–2.75 Å, 1 K at 3.41 Å
F ×1 at 0.9986 0.7168 0.6630; neighbours 3 Sn at 2.27–2.58 Å, 1 K at 2.78 Å
F ×1 at 0.0380 0.2935 0.3725; neighbours 2 Sn at 2.07–2.35 Å, 1 K at 3.11 Å
F ×1 at 0.8973 0.7231 0.2132; neighbours 2 Sn at 2.07–2.35 Å, 1 K at 2.99 Å
F ×1 at 0.8793 0.7060 0.4388; neighbours 2 Sn at 2.08–2.30 Å, 1 K at 3.19 Å
F ×1 at 0.8551 0.1238 0.1677; neighbours 1 Sn at 2.00 Å, 3 K at 2.65–2.71 Å
F ×1 at 0.8234 0.1160 0.4946; neighbours 1 Sn at 2.01 Å, 3 K at 2.60–2.83 Å
F ×1 at 0.8299 0.1176 0.8137; neighbours 1 Sn at 2.01 Å, 3 K at 2.62–2.78 Å
F ×1 at 0.7379 0.7146 0.8335; neighbours 2 Sn at 2.09–2.24 Å, 1 K at 3.10 Å
F ×1 at 0.6839 0.8780 0.6519; neighbours 1 Sn at 2.00 Å, 3 K at 2.66–2.82 Å
F ×1 at 0.5588 0.2869 0.8770; neighbours 2 Sn at 2.19–2.22 Å, 1 K at 3.07 Å
F ×1 at 0.5055 0.7170 0.4807; neighbours 3 Sn at 2.18–2.63 Å, 1 K at 2.78 Å
F ×1 at 0.3879 0.7212 0.7095; neighbours 2 Sn at 2.11–2.31 Å, 1 K at 3.07 Å
F ×1 at 0.3997 0.7231 0.9343; neighbours 2 Sn at 2.19–2.22 Å, 1 K at 2.91 Å
F ×1 at 0.3652 0.1200 0.6732; neighbours 1 Sn at 2.01 Å, 3 K at 2.62–2.78 Å
F ×1 at 0.3296 0.1238 0.9897; neighbours 1 Sn at 2.02 Å, 3 K at 2.61–2.71 Å
F ×1 at 0.9887 0.7175 0.0045; neighbours 3 Sn at 2.22–2.74 Å, 1 K at 2.82 Å
Volume 146.8 Å³ per formula unit, formation energy −1987 kJ/mol